MgCu2WS4 polymorphs (calculated, from a machine-learned potential, ±1.2 kcal/mol)

a) Cm, 131.2 Å³ per formula unit, relative energy 0.0 kcal/mol; a = 8.338 Å, b = 8.118 Å, c = 3.878 Å, β = 91.0 °
   Mg (0.005, 0.500, 0.302): 6 S at 2.53–2.59 Å
   Cu (0.239, 0.749, 0.057): 4 S at 2.30–2.40 Å
   W (0.516, 0.500, 0.838): 6 S at 2.42–2.58 Å
   S (0.317, 0.500, 0.320): 2 Cu at 2.35 Å, 2 W at 2.52–2.58 Å, 1 Mg at 2.59 Å
   S (0.994, 0.296, 0.794): 2 Cu at 2.30–2.40 Å, 1 W at 2.42 Å, 2 Mg at 2.53–2.57 Å
   S (0.697, 0.500, 0.339): 2 Cu at 2.34 Å, 2 W at 2.44–2.48 Å, 1 Mg at 2.57 Å
b) I-42m, 153.0 Å³ per formula unit, relative energy 32.7 kcal/mol; a = 5.750 Å, c = 9.258 Å
   Mg (0.500, 0.500, 0.000): 4 S at 2.47 Å
   Cu (0.500, 0.000, 0.500): 4 S at 2.39 Å
   W (0.000, 0.000, 0.000): 4 S at 2.32 Å
   S (0.261, 0.739, 0.636): 1 W at 2.32 Å, 2 Cu at 2.39 Å, 1 Mg at 2.47 Å
c) Cm, 169.3 Å³ per formula unit, relative energy 33.1 kcal/mol; a = 7.549 Å, b = 7.657 Å, c = 6.314 Å, β = 111.9 °
   Mg (0.821, 0.000, 0.420): 4 S at 2.48–2.58 Å
   Cu (0.746, 0.749, 0.962): 4 S at 2.31–2.43 Å, 2 W at 2.71–2.75 Å
   W (0.023, 0.000, 0.042): 4 S at 2.23–2.37 Å, 4 Cu at 2.71–2.75 Å
   S (0.578, 0.243, 0.221): 1 W at 2.23 Å, 2 Cu at 2.42 Å, 1 Mg at 2.58 Å
   S (0.136, 0.000, 0.743): 2 Cu at 2.32 Å, 1 W at 2.34 Å, 1 Mg at 2.48 Å
   S (0.715, 0.000, 0.750): 2 Cu at 2.31 Å, 1 W at 2.37 Å, 1 Mg at 2.50 Å

---

MgCu2Zr4S8 polymorphs (±10 kJ/mol)

1) R-3m, 283.0 Å³ per formula unit, relative energy 0.0 kJ/mol; a = 7.282 Å, c = 18.492 Å
   Mg (0.667, 0.333, 0.333): 6 S at 2.60 Å
   Zr (0.167, 0.333, 0.333): 6 S at 2.54–2.61 Å
   Zr (0.000, 0.000, 0.500): 6 S at 2.61 Å
   Cu (0.667, 0.333, 0.471): 4 S at 2.18–2.33 Å
   S (0.833, 0.167, 0.417): 1 Cu at 2.33 Å, 1 Mg at 2.60 Å, 3 Zr at 2.61 Å
   S (0.333, 0.667, 0.411): 1 Cu at 2.18 Å, 3 Zr at 2.54 Å

2) F-43m, 310.4 Å³ per formula unit, relative energy 429.8 kJ/mol; a = 10.748 Å
   Mg (0.250, 0.750, 0.250): 4 S at 2.26 Å
   Zr (0.605, 0.395, 0.395): 6 S at 2.51–2.89 Å
   Cu (0.500, 0.000, 0.500): 4 S at 2.39 Å
   Cu (0.250, 0.250, 0.250): 4 S at 2.29 Å
   S (0.371, 0.871, 0.371): 1 Mg at 2.26 Å, 1 Cu at 2.39 Å, 3 Zr at 2.89 Å
   S (0.873, 0.627, 0.127): 1 Cu at 2.29 Å, 3 Zr at 2.51 Å